# Relaxed crystal structures (calculated, from a machine-learned potential, ±0.07 eV/atom)

CoBi12O20
Space group I23 (No. 197), 66 atoms in the conventional cell
Cell: a = 10.085 Å
Co ×2 at 0.5000 0.5000 0.5000
Bi ×24 at 0.5158 0.6756 0.1815
O ×8 at 0.6956 0.6956 0.3044
O ×24 at 0.4875 0.8664 0.2507
O ×8 at 0.8966 0.8966 0.1034
Volume 512.9 Å³ per formula unit, formation energy -1.173 eV/atom
Same arrangement of atoms: PbBi12O20, Bi12SiO20, NiBi12O20, Bi12TiO20

---

MoH2O4
Space group P-1 (No. 2), 14 atoms in the conventional cell
Cell: a = 3.705 Å, b = 6.490 Å, c = 7.336 Å, α = 64.99 °, β = 87.78 °, γ = 75.76 °
Mo ×2 at 0.2490 0.0410 0.2951
H ×2 at 0.0216 0.4606 0.8089
H ×2 at 0.2691 0.4481 0.3706
O ×2 at 0.1856 0.2017 0.0409
O ×2 at 0.2647 0.9413 0.6277
O ×2 at 0.3767 0.7591 0.3239
O ×2 at 0.0959 0.3996 0.3114
Volume 77.3 Å³ per formula unit, formation energy -1.589 eV/atom

---

C5H17BN2
Space group P-1 (No. 2), 50 atoms in the conventional cell
Cell: a = 5.948 Å, b = 7.597 Å, c = 9.375 Å, α = 69.43 °, β = 76.35 °, γ = 75.26 °
B ×2 at 0.0463 0.6872 0.2283
H ×2 at 0.7182 0.9588 0.0895
H ×2 at 0.9225 0.0632 0.1269
H ×2 at 0.7479 0.9539 0.4765
H ×2 at 0.9519 0.7325 0.5124
H ×2 at 0.0443 0.9421 0.3749
H ×2 at 0.5756 0.6903 0.2783
H ×2 at 0.6805 0.5917 0.4584
H ×2 at 0.4799 0.8153 0.4177
H ×2 at 0.7186 0.3874 0.1016
H ×2 at 0.4930 0.4061 0.2609
H ×2 at 0.7783 0.2756 0.2928
H ×2 at 0.3138 0.0567 0.1586
H ×2 at 0.2278 0.2807 0.1948
H ×2 at 0.4182 0.2615 0.0225
H ×2 at 0.0967 0.5441 0.3337
H ×2 at 0.2065 0.7757 0.1746
H ×2 at 0.9777 0.6536 0.1302
C ×2 at 0.7628 0.0033 0.1762
C ×2 at 0.8977 0.8666 0.4251
C ×2 at 0.6265 0.7232 0.3687
C ×2 at 0.6450 0.3110 0.2197
C ×2 at 0.3726 0.1868 0.1462
N ×2 at 0.8292 0.8220 0.3019
N ×2 at 0.5711 0.1378 0.2283
Volume 189.2 Å³ per formula unit, formation energy -0.141 eV/atom

---

TiN
Space group F-43m (No. 216), 8 atoms in the conventional cell
Cell: a = 4.571 Å
Ti ×4 at 0.7500 0.7500 0.2500
N ×4 at 0.0000 0.0000 0.0000
Volume 23.9 Å³ per formula unit, formation energy -1.402 eV/atom
Same arrangement of atoms: ZnS, NpN, CdSe, CoO

---

U5Re5Si9
Space group P6_3/m (No. 176), 76 atoms in the conventional cell
Cell: a = 16.209 Å, c = 5.619 Å
U ×2 at 0.6667 0.3333 0.2500
U ×6 at 0.5282 0.6902 0.2500
U ×6 at 0.6523 0.9656 0.2500
U ×6 at 0.1174 0.1247 0.2500
Re ×6 at 0.7951 0.2187 0.2500
Re ×6 at 0.9715 0.2108 0.2500
Re ×6 at 0.0000 0.5000 0.5000
Re ×2 at 0.3333 0.6667 0.2500
Si ×12 at 0.2905 0.1674 0.5262
Si ×12 at 0.6481 0.4714 0.5287
Si ×6 at 0.8684 0.4917 0.2500
Si ×6 at 0.6424 0.6014 0.2500
Volume 319.6 Å³ per formula unit, formation energy -0.463 eV/atom

---

Ag2H4S3O12
Space group Pna2_1 (No. 33), 84 atoms in the conventional cell
Cell: a = 10.028 Å, b = 7.137 Å, c = 13.870 Å
Ag ×4 at 0.6298 0.7528 0.8355
Ag ×4 at 0.6518 0.8767 0.1887
H ×4 at 0.5624 0.5791 0.6365
H ×4 at 0.5500 0.5829 0.4201
H ×4 at 0.6831 0.2068 0.9932
H ×4 at 0.7510 0.0596 0.5198
S ×4 at 0.5820 0.2153 0.8600
S ×4 at 0.6002 0.2740 0.5179
S ×4 at 0.6409 0.3671 0.1716
O ×4 at 0.5108 0.6813 0.6684
O ×4 at 0.5120 0.1374 0.5589
O ×4 at 0.5454 0.0666 0.7958
O ×4 at 0.5438 0.7235 0.4143
O ×4 at 0.5474 0.3662 0.4317
O ×4 at 0.6496 0.4134 0.5862
O ×4 at 0.6476 0.3758 0.8205
O ×4 at 0.6584 0.5434 0.2202
O ×4 at 0.6691 0.1205 0.9372
O ×4 at 0.6858 0.3760 0.0706
O ×4 at 0.6971 0.2078 0.2220
O ×4 at 0.7250 0.1680 0.4785
Volume 248.2 Å³ per formula unit, formation energy -1.225 eV/atom